## Crystal structure (calculated, from a machine-learned potential, ±3 kJ/mol per atom)

### LiLaC2O6
Space group C2/c (No. 15), 40 atoms in the conventional cell
Cell: a = 10.127 Å, b = 7.836 Å, c = 6.837 Å, β = 124.81 °
Li ×4; neighbours 4 O at 1.85–1.95 Å
La ×4; neighbours 10 O at 2.50–2.68 Å
C ×8; neighbours 3 O at 1.27–1.30 Å
O ×8; neighbours 1 C at 1.27 Å, 1 Li at 1.85 Å, 1 La at 2.50 Å
O ×8; neighbours 1 C at 1.30 Å, 1 Li at 1.95 Å, 2 La at 2.64–2.68 Å
O ×8; neighbours 1 C at 1.28 Å, 2 La at 2.51–2.62 Å
Volume 111.4 Å³ per formula unit, formation energy -2342 kJ/mol

* * *

## Crystal structures (±5 kJ/mol per atom)

### CeNiSn
Space group C2/m (No. 12), 12 atoms in the conventional cell
Cell: a = 10.711 Å, b = 4.283 Å, c = 7.309 Å, β = 129.64 °
Ce ×4 at 0.4372 0.0000 0.6687; neighbours 6 Ni at 3.05–3.86 Å, 6 Sn at 3.24–3.43 Å, 6 Ce at 3.48–4.28 Å
Ni ×4 at 0.3484 0.5000 0.3052; neighbours 3 Sn at 2.61–2.75 Å, 1 Ni at 2.62 Å, 6 Ce at 3.05–3.86 Å
Sn ×4 at 0.1731 0.0000 0.0897; neighbours 3 Ni at 2.61–2.75 Å, 3 Sn at 3.04–3.43 Å, 6 Ce at 3.24–3.43 Å
Volume 64.6 Å³ per formula unit, formation energy -201 kJ/mol

---

### ZnLu2SnO6
Space group Fm-3m (No. 225), 40 atoms in the conventional cell
Cell: a = 7.809 Å
Lu ×8 at 0.7500 0.7500 0.7500; neighbours 12 O at 2.76 Å
Zn ×4 at 0.0000 0.5000 0.0000; neighbours 6 O at 1.95 Å
Sn ×4 at 0.5000 0.5000 0.0000; neighbours 6 O at 1.96 Å
O ×24 at 0.7492 0.0000 0.0000; neighbours 1 Zn at 1.95 Å, 1 Sn at 1.96 Å, 4 Lu at 2.76 Å
Volume 119.1 Å³ per formula unit, formation energy -2251 kJ/mol